Relaxed crystal structures (calculated, ±0.03 eV per atom)

### AlTaSiS2O12
Space group Cc (No. 9), 204 atoms in the conventional cell
Cell: a = 14.687 Å, b = 8.487 Å, c = 21.722 Å, β = 90.50 °
Ta ×4 at 0.9895 0.0007 0.6393; neighbours 6 O at 1.81–2.14 Å
Ta ×4 at 0.3361 0.9966 0.9744; neighbours 6 O at 1.81–2.12 Å
Ta ×4 at 0.6643 0.9975 0.3044; neighbours 6 O at 1.87–2.05 Å
Al ×4 at 0.4958 0.4800 0.3588; neighbours 6 O at 1.73–2.08 Å
Al ×4 at 0.3306 0.0047 0.6920; neighbours 6 O at 1.74–2.08 Å
Al ×4 at 0.6705 0.9963 0.0217; neighbours 6 O at 1.73–2.07 Å
Si ×4 at 0.3604 0.3346 0.2520; neighbours 4 O at 1.56–1.68 Å
Si ×4 at 0.3175 0.2806 0.5870; neighbours 4 O at 1.56–1.67 Å
Si ×4 at 0.5342 0.8479 0.9198; neighbours 4 O at 1.56–1.69 Å
S ×4 at 0.4935 0.7798 0.2518; neighbours 4 O at 1.43–1.50 Å
S ×4 at 0.1459 0.8679 0.2532; neighbours 4 O at 1.44–1.51 Å
S ×4 at 0.4777 0.8665 0.5829; neighbours 4 O at 1.43–1.50 Å
S ×4 at 0.1944 0.8463 0.5859; neighbours 4 O at 1.45–1.48 Å
S ×4 at 0.6591 0.2935 0.9137; neighbours 4 O at 1.43–1.50 Å
S ×4 at 0.8136 0.8721 0.9187; neighbours 4 O at 1.44–1.48 Å
O ×4 at 0.4996 0.6847 0.3062; neighbours 1 S at 1.43 Å, 1 Al at 2.08 Å
O ×4 at 0.1041 0.9159 0.3101; neighbours 1 S at 1.44 Å, 1 Al at 1.99 Å
O ×4 at 0.4193 0.3991 0.3067; neighbours 1 Si at 1.56 Å, 1 Al at 1.73 Å
O ×4 at 0.5096 0.3139 0.6954; neighbours 1 S at 1.48 Å, 1 Ta at 2.02 Å
O ×4 at 0.9021 0.0828 0.6880; neighbours 1 Si at 1.68 Å, 1 Ta at 1.81 Å
O ×4 at 0.5872 0.6088 0.6993; neighbours 1 S at 1.46 Å, 1 Ta at 2.14 Å
O ×4 at 0.3154 0.1717 0.6454; neighbours 1 Si at 1.57 Å, 1 Al at 1.76 Å
O ×4 at 0.4390 0.9277 0.6385; neighbours 1 S at 1.44 Å, 1 Al at 2.08 Å
O ×4 at 0.2509 0.8783 0.6395; neighbours 1 S at 1.45 Å, 1 Al at 1.95 Å
O ×4 at 0.3437 0.8299 0.0264; neighbours 1 Si at 1.66 Å, 1 Ta at 1.81 Å
O ×4 at 0.2271 0.0731 0.0304; neighbours 1 S at 1.47 Å, 1 Ta at 2.12 Å
O ×4 at 0.4076 0.1415 0.0328; neighbours 1 S at 1.49 Å, 1 Ta at 2.05 Å
O ×4 at 0.6499 0.1917 0.9660; neighbours 1 S at 1.43 Å, 1 Al at 2.07 Å
O ×4 at 0.7830 0.9582 0.9723; neighbours 1 S at 1.45 Å, 1 Al at 2.00 Å
O ×4 at 0.6067 0.8814 0.9715; neighbours 1 Si at 1.57 Å, 1 Al at 1.73 Å
O ×4 at 0.6739 0.7959 0.3560; neighbours 1 S at 1.48 Å, 1 Ta at 2.05 Å
O ×4 at 0.5728 0.0737 0.3557; neighbours 1 Si at 1.65 Å, 1 Ta at 1.87 Å
O ×4 at 0.7578 0.0892 0.3635; neighbours 1 S at 1.48 Å, 1 Ta at 2.03 Å
O ×4 at 0.5821 0.6033 0.4072; neighbours 1 S at 1.44 Å, 1 Al at 1.95 Å
O ×4 at 0.5063 0.3285 0.4121; neighbours 1 Si at 1.56 Å, 1 Al at 1.74 Å
O ×4 at 0.4083 0.5968 0.4067; neighbours 1 S at 1.44 Å, 1 Al at 1.93 Å
O ×4 at 0.4108 0.3932 0.5897; neighbours 1 Si at 1.67 Å, 1 Ta at 1.82 Å
O ×4 at 0.5053 0.6973 0.5902; neighbours 1 S at 1.50 Å, 1 Ta at 2.00 Å
O ×4 at 0.1017 0.9097 0.5958; neighbours 1 S at 1.48 Å, 1 Ta at 2.06 Å
O ×4 at 0.4092 0.1354 0.7473; neighbours 1 S at 1.43 Å, 1 Al at 2.00 Å
O ×4 at 0.3567 0.8468 0.7403; neighbours 1 Si at 1.56 Å, 1 Al at 1.74 Å
O ×4 at 0.2320 0.0530 0.7464; neighbours 1 S at 1.44 Å, 1 Al at 1.92 Å
O ×4 at 0.2436 0.8924 0.9198; neighbours 1 S at 1.50 Å, 1 Ta at 2.00 Å
O ×4 at 0.3020 0.2004 0.9275; neighbours 1 S at 1.48 Å, 1 Ta at 2.07 Å
O ×4 at 0.4387 0.9546 0.9311; neighbours 1 Si at 1.69 Å, 1 Ta at 1.82 Å
O ×4 at 0.7309 0.1191 0.0718; neighbours 1 Si at 1.56 Å, 1 Al at 1.74 Å
O ×4 at 0.6912 0.8224 0.0769; neighbours 1 S at 1.45 Å, 1 Al at 1.92 Å
O ×4 at 0.5556 0.0445 0.0644; neighbours 1 S at 1.43 Å, 1 Al at 1.98 Å
O ×4 at 0.5717 0.8935 0.2512; neighbours 1 S at 1.50 Å, 1 Ta at 1.98 Å
O ×4 at 0.6640 0.1932 0.2550; neighbours 1 S at 1.51 Å, 1 Ta at 1.98 Å
O ×4 at 0.7585 0.9137 0.2573; neighbours 1 Si at 1.65 Å, 1 Ta at 1.87 Å
Volume 225.6 Å³ per formula unit, formation energy -40.07 eV per formula unit

---

### Al2Ti2SiS5O24
Space group P1 (No. 1), 102 atoms in the conventional cell
Cell: a = 8.251 Å, b = 8.264 Å, c = 21.391 Å, α = 89.82 °, β = 89.77 °, γ = 60.18 °
Ti: neighbours 6 O at 1.72–2.11 Å
Al: neighbours 6 O at 1.74–1.97 Å
Si: neighbours 4 O at 1.55–1.67 Å
S: neighbours 4 O at 1.45–1.48 Å
O: neighbours 0 to 1 S at 1.45–1.48 Å, 0 to 1 Al at 1.74–1.97 Å, 0 to 1 Ti at 1.72–2.11 Å, 0 to 1 Si at 1.55–1.67 Å
Volume 421.8 Å³ per formula unit, formation energy -76.57 eV per formula unit

---

### Sr4Al6SO16
Space group I-43m (No. 217), 54 atoms in the conventional cell
Cell: a = 9.298 Å
Sr ×8 at 0.8036 0.1964 0.8036; neighbours 9 O at 2.46–3.01 Å
Al ×12 at 0.5000 0.2500 0.0000; neighbours 4 O at 1.74 Å
S ×2 at 0.5000 0.5000 0.5000; neighbours 4 O at 1.48 Å
O ×24 at 0.5461 0.8466 0.1534; neighbours 2 Al at 1.74 Å, 2 Sr at 2.46–3.00 Å
O ×8 at 0.4083 0.4083 0.4083; neighbours 1 S at 1.48 Å, 3 Sr at 3.01 Å
Volume 401.9 Å³ per formula unit, formation energy -87.49 eV per formula unit

---

### AlSbO3
Space group Cc (No. 9), 20 atoms in the conventional cell
Cell: a = 4.579 Å, b = 4.579 Å, c = 12.001 Å, β = 98.59 °
Al ×4 at 0.3370 0.5984 0.4917; neighbours 4 O at 1.81 Å
Sb ×4 at 0.0278 0.3095 0.2447; neighbours 4 O at 2.02–2.39 Å
O ×4 at 0.1123 0.8465 0.5621; neighbours 2 Al at 1.82 Å, 1 Sb at 2.39 Å
O ×4 at 0.0571 0.3499 0.4221; neighbours 2 Al at 1.81 Å, 1 Sb at 2.12 Å
O ×4 at 0.9658 0.1150 0.7794; neighbours 2 Sb at 2.02 Å
Volume 62.2 Å³ per formula unit, formation energy -10.93 eV per formula unit

---

### AlSbO3
Space group R3m (No. 160), 15 atoms in the conventional cell
Cell: a = 5.371 Å, c = 6.744 Å
Al ×3 at 0.0000 0.0000 0.5079; neighbours 6 O at 1.84–2.03 Å
Sb ×3 at 0.0000 0.0000 0.0906; neighbours 3 O at 2.04 Å
O ×9 at 0.8246 0.6491 0.6340; neighbours 2 Al at 1.84–2.03 Å, 1 Sb at 2.04 Å
Volume 56.1 Å³ per formula unit, formation energy -11.83 eV per formula unit

---

### AlSbO3
Space group Cm (No. 8), 10 atoms in the conventional cell
Cell: a = 5.206 Å, b = 5.162 Å, c = 4.364 Å, β = 92.91 °
Al ×2 at 0.3028 0.0000 0.7476; neighbours 5 O at 1.78–1.94 Å
Sb ×2 at 0.2157 0.5000 0.3192; neighbours 3 O at 2.04 Å
O ×4 at 0.5702 0.2403 0.6395; neighbours 2 Al at 1.85–1.94 Å, 1 Sb at 2.04 Å
O ×2 at 0.3413 0.0000 0.1545; neighbours 1 Al at 1.78 Å, 1 Sb at 2.04 Å
Volume 58.6 Å³ per formula unit, formation energy -11.83 eV per formula unit

---

### AlSbO3
Space group P1 (No. 1), 30 atoms in the conventional cell
Cell: a = 5.327 Å, b = 5.393 Å, c = 17.719 Å, α = 86.73 °, β = 89.63 °, γ = 62.85 °
Al ×1 at 0.3648 0.8922 0.7190; neighbours 5 O at 1.76–2.03 Å
Al ×1 at 0.6585 0.2439 0.2186; neighbours 4 O at 1.73–1.82 Å
Al ×1 at 0.3031 0.8974 0.2110; neighbours 5 O at 1.79–2.06 Å
Al ×1 at 0.6891 0.2572 0.7156; neighbours 4 O at 1.73–1.80 Å
Al ×1 at 0.8553 0.6074 0.2590; neighbours 5 O at 1.76–1.97 Å
Al ×1 at 0.0732 0.4330 0.7619; neighbours 5 O at 1.76–1.91 Å
Sb ×1 at 0.0410 0.8088 0.5931; neighbours 3 O at 1.92–2.01 Å
Sb ×1 at 0.1370 0.1819 0.9241; neighbours 3 O at 1.91–2.00 Å
Sb ×1 at 0.8084 0.8532 0.0860; neighbours 3 O at 1.94–2.05 Å
Sb ×1 at 0.7075 0.4793 0.4188; neighbours 3 O at 1.91–2.01 Å
Sb ×1 at 0.3677 0.1519 0.5175; neighbours 3 O at 1.95–2.02 Å
Sb ×1 at 0.4691 0.5031 0.0218; neighbours 4 O at 1.96–2.46 Å
O ×1 at 0.4690 0.1670 0.9793; neighbours 2 Sb at 1.99 Å
O ×1 at 0.0110 0.1647 0.4819; neighbours 2 Sb at 1.98–2.01 Å
O ×1 at 0.6305 0.7776 0.4898; neighbours 2 Sb at 1.95–1.99 Å
O ×1 at 0.8665 0.3983 0.0030; neighbours 2 Sb at 1.96–2.00 Å
O ×1 at 0.0321 0.7361 0.1863; neighbours 2 Al at 1.87–2.06 Å, 1 Sb at 2.05 Å
O ×1 at 0.1819 0.6458 0.6977; neighbours 2 Al at 1.84–2.03 Å, 1 Sb at 2.00 Å
O ×1 at 0.5975 0.2514 0.1176; neighbours 1 Al at 1.82 Å, 2 Sb at 2.02 Å
O ×1 at 0.2932 0.9842 0.6147; neighbours 1 Al at 1.88 Å, 2 Sb at 2.01 Å
O ×1 at 0.6905 0.5869 0.7268; neighbours 3 Al at 1.76–1.91 Å
O ×1 at 0.4869 0.8007 0.1193; neighbours 1 Al at 1.87 Å, 2 Sb at 1.94–2.46 Å
O ×1 at 0.0014 0.2241 0.2254; neighbours 3 Al at 1.78–1.97 Å
O ×1 at 0.7178 0.1382 0.6226; neighbours 1 Al at 1.78 Å, 1 Sb at 1.92 Å
O ×1 at 0.4551 0.1502 0.7560; neighbours 3 Al at 1.73–1.91 Å
O ×1 at 0.5200 0.5647 0.2595; neighbours 3 Al at 1.74–1.90 Å
O ×1 at 0.9622 0.5496 0.3549; neighbours 1 Al at 1.76 Å, 1 Sb at 1.91 Å
O ×1 at 0.0296 0.1108 0.7576; neighbours 3 Al at 1.76–1.86 Å
O ×1 at 0.0620 0.5016 0.8584; neighbours 1 Al at 1.76 Å, 1 Sb at 1.91 Å
O ×1 at 0.5683 0.9886 0.2526; neighbours 3 Al at 1.73–1.92 Å
Volume 75.3 Å³ per formula unit, formation energy -11.50 eV per formula unit

---

### AlSbO4
Space group Cmmm (No. 65), 12 atoms in the conventional cell
Cell: a = 6.251 Å, b = 6.418 Å, c = 3.000 Å
Al ×2 at 0.0000 0.5000 0.5000; neighbours 6 O at 1.91 Å
Sb ×2 at 0.5000 0.5000 0.0000; neighbours 6 O at 1.94–1.98 Å
O ×4 at 0.1899 0.5000 0.0000; neighbours 2 Al at 1.91 Å, 1 Sb at 1.94 Å
O ×4 at 0.0000 0.2009 0.5000; neighbours 1 Al at 1.92 Å, 2 Sb at 1.98 Å
Volume 60.2 Å³ per formula unit, formation energy -14.64 eV per formula unit